Relaxed crystal structures (calculated, ±0.07 eV per atom)

Cr4UH48C14N30O22
Space group P-1 (No. 2), 119 atoms in the conventional cell
Cell: a = 6.420 Å, b = 10.806 Å, c = 16.182 Å, α = 93.36 °, β = 95.85 °, γ = 92.26 °
U ×1 at 0.0000 0.5000 0.0000; neighbours 6 O at 1.82–2.26 Å
Cr ×2 at 0.9356 0.2162 0.1076; neighbours 4 O at 1.63–1.73 Å
Cr ×2 at 0.0954 0.6512 0.2119; neighbours 4 O at 1.63–1.72 Å
H ×2 at 0.6011 0.4488 0.1297; neighbours 1 O at 0.97 Å
H ×2 at 0.6290 0.0543 0.2783; neighbours 1 N at 1.02 Å
H ×2 at 0.2927 0.9231 0.1049; neighbours 1 N at 1.01 Å
H ×2 at 0.2186 0.4716 0.4498; neighbours 1 N at 1.02 Å
H ×2 at 0.3031 0.2016 0.7548; neighbours 1 O at 0.97 Å
H ×2 at 0.4907 0.0305 0.0878; neighbours 1 N at 1.01 Å
H ×2 at 0.2788 0.3792 0.5823; neighbours 1 N at 1.02 Å
H ×2 at 0.0953 0.0523 0.2208; neighbours 1 N at 1.02 Å
H ×2 at 0.1644 0.4459 0.3428; neighbours 1 N at 1.01 Å
H ×2 at 0.1792 0.0355 0.9294; neighbours 1 N at 1.01 Å
H ×2 at 0.7028 0.0162 0.4370; neighbours 1 N at 1.02 Å
H ×2 at 0.5856 0.6625 0.0588; neighbours 1 N at 1.01 Å
H ×2 at 0.7518 0.1510 0.5601; neighbours 1 N at 1.02 Å
H ×2 at 0.3840 0.4662 0.1608; neighbours 1 O at 0.97 Å
H ×2 at 0.2395 0.6942 0.3994; neighbours 1 N at 1.02 Å
H ×2 at 0.3271 0.1322 0.6113; neighbours 1 N at 1.01 Å
H ×2 at 0.1073 0.2471 0.2825; neighbours 1 N at 1.04 Å
H ×2 at 0.6128 0.3793 0.2608; neighbours 1 N at 1.05 Å
H ×2 at 0.5336 0.1704 0.7533; neighbours 1 O at 0.97 Å
H ×2 at 0.3006 0.4201 0.6896; neighbours 1 N at 1.02 Å
H ×2 at 0.6151 0.1745 0.2112; neighbours 1 N at 1.02 Å
H ×2 at 0.1266 0.9232 0.2769; neighbours 1 N at 1.01 Å
H ×2 at 0.1490 0.1899 0.9600; neighbours 1 N at 1.02 Å
H ×2 at 0.3357 0.7138 0.0671; neighbours 1 N at 1.01 Å
C ×2 at 0.1571 0.0870 0.3466; neighbours 3 N at 1.32–1.36 Å
C ×2 at 0.3106 0.5637 0.6138; neighbours 3 N at 1.32–1.36 Å
C ×2 at 0.6558 0.2278 0.3352; neighbours 3 N at 1.32–1.36 Å
C ×2 at 0.2424 0.1226 0.4856; neighbours 3 N at 1.32–1.36 Å
C ×2 at 0.1916 0.2899 0.4090; neighbours 3 N at 1.32–1.36 Å
C ×2 at 0.7149 0.2800 0.4742; neighbours 3 N at 1.32–1.36 Å
C ×2 at 0.5630 0.8500 0.0734; neighbours 3 N at 1.32 Å
N ×2 at 0.4910 0.7330 0.0697; neighbours 2 H at 1.01 Å, 1 C at 1.32 Å
N ×2 at 0.1093 0.0159 0.2775; neighbours 2 H at 1.01 Å, 1 C at 1.32 Å
N ×2 at 0.2348 0.2475 0.4836; neighbours 2 C at 1.32–1.36 Å
N ×2 at 0.2037 0.0394 0.4192; neighbours 2 C at 1.32–1.36 Å
N ×2 at 0.5647 0.0586 0.9133; neighbours 2 H at 1.01 Å, 1 C at 1.33 Å
N ×2 at 0.2928 0.0772 0.5583; neighbours 2 H at 1.01 Å, 1 C at 1.32 Å
N ×2 at 0.1823 0.4099 0.3995; neighbours 2 H at 1.01 Å, 1 C at 1.32 Å
N ×2 at 0.2559 0.7570 0.4492; neighbours 2 H at 1.02 Å, 1 C at 1.32 Å
N ×2 at 0.6899 0.1899 0.4116; neighbours 2 C at 1.33–1.36 Å
N ×2 at 0.1550 0.2120 0.3393; neighbours 1 H at 1.04 Å, 2 C at 1.36 Å
N ×2 at 0.3026 0.4454 0.6302; neighbours 2 H at 1.02 Å, 1 C at 1.32 Å
N ×2 at 0.2364 0.1242 0.9345; neighbours 2 H at 1.01 Å, 1 C at 1.33 Å
N ×2 at 0.2852 0.5970 0.5358; neighbours 2 C at 1.33–1.35 Å
N ×2 at 0.6199 0.1465 0.2703; neighbours 2 H at 1.02 Å, 1 C at 1.32 Å
N ×2 at 0.6544 0.3505 0.3206; neighbours 1 H at 1.05 Å, 2 C at 1.36 Å
O ×2 at 0.1525 0.5579 0.1279; neighbours 1 Cr at 1.72 Å, 1 U at 2.24 Å
O ×2 at 0.7446 0.5148 0.0380; neighbours 1 U at 1.82 Å
O ×2 at 0.6886 0.1723 0.1004; neighbours 1 Cr at 1.63 Å
O ×2 at 0.2068 0.5980 0.2966; neighbours 1 Cr at 1.63 Å
O ×2 at 0.9948 0.3018 0.1940; neighbours 1 Cr at 1.63 Å
O ×2 at 0.1930 0.7913 0.2027; neighbours 1 Cr at 1.64 Å
O ×2 at 0.5125 0.4223 0.1710; neighbours 2 H at 0.97 Å
O ×2 at 0.3929 0.1439 0.7288; neighbours 2 H at 0.97 Å
O ×2 at 0.1559 0.3441 0.7832; neighbours 1 Cr at 1.63 Å
O ×2 at 0.9867 0.2957 0.0219; neighbours 1 Cr at 1.73 Å, 1 U at 2.26 Å
O ×2 at 0.0716 0.0919 0.1099; neighbours 1 Cr at 1.63 Å
Volume 1113.8 Å³ per formula unit, formation energy -75.01 eV per formula unit

PbInAs2O8
Space group Pc (No. 7), 48 atoms in the conventional cell
Cell: a = 4.977 Å, b = 8.390 Å, c = 15.758 Å, β = 105.52 °
In ×2 at 0.7140 0.6940 0.3677; neighbours 7 O at 2.08–2.97 Å
In ×2 at 0.2851 0.8017 0.6375; neighbours 6 O at 2.11–2.23 Å
As ×2 at 0.3337 0.5367 0.4849; neighbours 4 O at 1.66–1.72 Å
As ×2 at 0.6550 0.9635 0.5026; neighbours 4 O at 1.67–1.74 Å
As ×2 at 0.0737 0.5006 0.2385; neighbours 4 O at 1.65–1.75 Å
As ×2 at 0.9226 0.9944 0.7672; neighbours 4 O at 1.67–1.74 Å
Pb ×2 at 0.8105 0.2705 0.3816; neighbours 6 O at 2.13–2.46 Å
Pb ×2 at 0.2929 0.2451 0.6326; neighbours 8 O at 2.44–3.02 Å
O ×2 at 0.1456 0.6849 0.4296; neighbours 1 As at 1.66 Å, 1 In at 2.11 Å
O ×2 at 0.8839 0.8229 0.5498; neighbours 1 As at 1.67 Å, 2 In at 2.11–2.97 Å
O ×2 at 0.4159 0.5843 0.5918; neighbours 1 As at 1.67 Å, 1 In at 2.13 Å, 1 Pb at 3.02 Å
O ×2 at 0.5471 0.9071 0.3975; neighbours 1 As at 1.67 Å, 1 In at 2.08 Å
O ×2 at 0.6114 0.4990 0.4420; neighbours 1 As at 1.72 Å, 1 In at 2.15 Å, 1 Pb at 2.46 Å
O ×2 at 0.4250 0.9792 0.5634; neighbours 1 As at 1.68 Å, 1 In at 2.12 Å, 1 Pb at 2.64 Å
O ×2 at 0.1751 0.3560 0.4746; neighbours 1 As at 1.70 Å, 2 Pb at 2.13–2.57 Å
O ×2 at 0.7608 0.1600 0.4983; neighbours 1 As at 1.74 Å, 2 Pb at 2.13–3.00 Å
O ×2 at 0.2248 0.3205 0.2490; neighbours 1 As at 1.68 Å, 1 In at 2.12 Å
O ×2 at 0.7689 0.1729 0.7583; neighbours 1 As at 1.67 Å, 1 In at 2.13 Å, 1 Pb at 2.72 Å
O ×2 at 0.8408 0.4786 0.3033; neighbours 1 As at 1.75 Å, 1 Pb at 2.17 Å, 1 In at 2.24 Å
O ×2 at 0.1264 0.0042 0.6983; neighbours 1 As at 1.67 Å, 1 In at 2.20 Å, 1 Pb at 2.51 Å
O ×2 at 0.3180 0.6418 0.2769; neighbours 1 As at 1.69 Å, 1 In at 2.15 Å, 1 Pb at 2.44 Å
O ×2 at 0.6748 0.8432 0.7443; neighbours 1 As at 1.74 Å, 1 In at 2.23 Å, 1 Pb at 2.29 Å
O ×2 at 0.9204 0.5699 0.1393; neighbours 1 As at 1.65 Å, 1 Pb at 2.44 Å
O ×2 at 0.0737 0.9279 0.8710; neighbours 1 As at 1.70 Å, 1 Pb at 2.15 Å
Volume 158.5 Å³ per formula unit, formation energy -17.35 eV per formula unit

Relaxed crystal structures (±5 kJ/mol per atom)

### Ca2ZnCd
Space group P4/mmm (No. 123), 4 atoms in the conventional cell
Cell: a = 5.306 Å, c = 3.748 Å
Ca ×2 at 0.5000 0.0000 0.5000; neighbours 4 Zn at 3.25 Å, 4 Cd at 3.25 Å, 6 Ca at 3.75 Å
Zn ×1 at 0.5000 0.5000 0.0000; neighbours 8 Ca at 3.25 Å
Cd ×1 at 0.0000 0.0000 0.0000; neighbours 8 Ca at 3.25 Å
Volume 105.5 Å³ per formula unit, formation energy −87 kJ/mol
Same arrangement of atoms: Y2PdCu, BeY2Pd, Sr2PdAu, Ca2HgTl

---

### Gd4BClO7
Space group P2_1/c (No. 14), 52 atoms in the conventional cell
Cell: a = 8.701 Å, b = 8.102 Å, c = 12.440 Å, β = 121.50 °
Gd ×4 at 0.6996 0.3731 0.7185; neighbours 6 O at 2.24–2.38 Å, 1 Cl at 3.10 Å
Gd ×4 at 0.0835 0.3821 0.4137; neighbours 7 O at 2.29–3.10 Å, 1 Cl at 2.97 Å
Gd ×4 at 0.9238 0.3624 0.0779; neighbours 7 O at 2.27–2.68 Å, 1 Cl at 3.24 Å
Gd ×4 at 0.3192 0.3862 0.7820; neighbours 5 O at 2.23–2.38 Å, 2 Cl at 2.91–3.16 Å
B ×4 at 0.6323 0.1303 0.9131; neighbours 3 O at 1.36 Å
Cl ×4 at 0.3861 0.1434 0.5359; neighbours 5 Gd at 2.91–3.24 Å
O ×4 at 0.9619 0.3775 0.9039; neighbours 4 Gd at 2.24–2.36 Å
O ×4 at 0.1944 0.3631 0.2770; neighbours 4 Gd at 2.28–2.36 Å
O ×4 at 0.8234 0.3828 0.2185; neighbours 4 Gd at 2.24–2.34 Å
O ×4 at 0.0687 0.3776 0.5921; neighbours 4 Gd at 2.23–2.33 Å
O ×4 at 0.7209 0.1148 0.0419; neighbours 1 B at 1.37 Å, 3 Gd at 2.30–2.55 Å
O ×4 at 0.5727 0.9936 0.8383; neighbours 1 B at 1.36 Å, 3 Gd at 2.31–3.10 Å
O ×4 at 0.6169 0.2855 0.8645; neighbours 1 B at 1.37 Å, 3 Gd at 2.38–2.68 Å
Volume 186.9 Å³ per formula unit, formation energy −4504 kJ/mol

---

### HfB6
Space group Pm-3m (No. 221), 7 atoms in the conventional cell
Cell: a = 4.025 Å
Hf ×1 at 0.0000 0.0000 0.0000; neighbours 24 B at 2.95 Å, 6 Hf at 4.03 Å
B ×6 at 0.1968 0.5000 0.5000; neighbours 5 B at 1.58–1.73 Å, 4 Hf at 2.95 Å
Volume 65.2 Å³ per formula unit, formation energy 80 kJ/mol
Same arrangement of atoms: NpB6, LaB6, LuB6, NdB6

---

### Na7La2Hf2Si3P3O24
Space group P1 (No. 1), 123 atoms in the conventional cell
Cell: a = 9.044 Å, b = 9.209 Å, c = 22.121 Å, α = 89.59 °, β = 89.78 °, γ = 60.81 °
Na: neighbours 6 to 8 O at 2.14–3.04 Å
La: neighbours 7 to 8 O at 2.25–3.16 Å
Hf: neighbours 6 O at 1.99–2.22 Å
Si: neighbours 4 O at 1.59–1.67 Å
P: neighbours 4 O at 1.50–1.57 Å
O: neighbours 0 to 1 P at 1.50–1.57 Å, 0 to 1 Hf at 1.99–2.22 Å, 0 to 3 Na at 2.14–3.04 Å, 0 to 1 Si at 1.59–1.67 Å, 0 to 2 La at 2.25–3.16 Å
Volume 536.1 Å³ per formula unit, formation energy −12001 kJ/mol